## CaB2H8 polymorphs (computed, ±1.7 kcal/mol)

A) P4_2/m, 96.5 Å³ per formula unit, energy above the lowest 2.3 kcal/mol
   Ca: 14 H at 2.26–2.92 Å, 6 B at 2.82–2.89 Å
   B: 4 H at 1.21 Å, 3 Ca at 2.82–2.89 Å
   H: 1 B at 1.21 Å, 1 to 2 Ca at 2.26–2.92 Å
B) Pbca, 97.2 Å³ per formula unit, energy above the lowest 0.7 kcal/mol
   Ca: 12 H at 2.29–2.61 Å, 6 B at 2.79–2.93 Å
   B: 4 H at 1.21–1.23 Å, 3 Ca at 2.79–2.93 Å
   H: 1 B at 1.21–1.23 Å, 1 to 2 Ca at 2.29–2.61 Å
C) P4_2/m, 96.4 Å³ per formula unit, energy above the lowest 2.3 kcal/mol
   Ca: 14 H at 2.26–2.91 Å, 6 B at 2.82–2.89 Å
   B: 4 H at 1.21 Å, 3 Ca at 2.82–2.89 Å
   H: 1 B at 1.21 Å, 1 to 2 Ca at 2.26–2.91 Å
D) C2, 92.0 Å³ per formula unit, energy above the lowest 17.5 kcal/mol
   Ca: 14 H at 2.32–2.63 Å, 6 B at 2.67–3.03 Å
   B: 3 H at 1.23 Å, 1 B at 1.75 Å, 3 Ca at 2.67–3.03 Å
   H: 0 to 1 B at 1.23 Å, 1 to 2 Ca at 2.32–2.63 Å, 0 to 1 H at 0.74 Å
E) Fddd, 102.1 Å³ per formula unit, energy above the lowest 0.0 kcal/mol
   Ca: 12 H at 2.30–2.52 Å, 6 B at 2.86–2.89 Å
   B: 4 H at 1.21 Å, 3 Ca at 2.86–2.89 Å
   H: 1 B at 1.21 Å, 1 to 2 Ca at 2.30–2.52 Å
F) Pbca, 97.0 Å³ per formula unit, energy above the lowest 0.7 kcal/mol
   Ca: 12 H at 2.28–2.60 Å, 6 B at 2.79–2.92 Å
   B: 4 H at 1.21–1.23 Å, 3 Ca at 2.79–2.92 Å
   H: 1 B at 1.21–1.23 Å, 1 to 2 Ca at 2.28–2.60 Å
G) C2/c, 101.8 Å³ per formula unit, energy above the lowest 0.0 kcal/mol
   Ca: 12 H at 2.29–2.53 Å, 6 B at 2.85–2.88 Å
   B: 4 H at 1.21 Å, 3 Ca at 2.85–2.88 Å
   H: 1 B at 1.21 Å, 1 to 2 Ca at 2.29–2.53 Å
H) P4_2/m, 96.9 Å³ per formula unit, energy above the lowest 2.3 kcal/mol
   Ca: 14 H at 2.26–2.94 Å, 6 B at 2.84–2.89 Å
   B: 4 H at 1.21 Å, 3 Ca at 2.84–2.89 Å
   H: 1 B at 1.21 Å, 1 to 2 Ca at 2.26–2.94 Å

## CaB2O10 polymorphs (±2 kcal/mol)

A) P1, 208.7 Å³ per formula unit, relative energy 0.0 kcal/mol; a = 5.818 Å, b = 6.828 Å, c = 10.594 Å, α = 82.9 °, β = 88.9 °, γ = 88.9 °
   Ca: 6 O at 2.30–2.39 Å
   B: 2 O at 1.25–1.27 Å
   O: 0 to 1 B at 1.25–1.27 Å, 0 to 2 Ca at 2.30–2.39 Å, 0 to 1 O at 1.20 Å

B) Cc, 182.3 Å³ per formula unit, relative energy 34.8 kcal/mol; a = 12.025 Å, b = 5.594 Å, c = 11.052 Å, β = 101.2 °
   Ca: 8 O at 2.19–2.88 Å
   B: 3 O at 1.28–1.42 Å
   O: 0 to 1 B at 1.28–1.42 Å, 0 to 1 Ca at 2.19–2.88 Å, 0 to 1 O at 1.20–1.47 Å

C) P-1, 169.9 Å³ per formula unit, relative energy 81.9 kcal/mol; a = 5.650 Å, b = 7.572 Å, c = 8.418 Å, α = 89.1 °, β = 70.7 °, γ = 90.0 °
   Ca: 10 O at 2.45–2.57 Å
   B: 4 O at 1.41–1.48 Å
   O: 1 O at 1.21–1.55 Å, 0 to 1 B at 1.41–1.48 Å, 0 to 2 Ca at 2.45–2.57 Å